# Solid-state reactions, energies at 0 K (calculated)

MnF4 + ZnF2 ⟶ ZnMnF6
Formation energies (kcal/mol): MnF4 −265; ZnF2 −185; ZnMnF6 −462.
ΔE = 1×(−462) − 1×(−265) − 1×(−185) = −12 ± 1.3 kcal/mol

3 CaO + 2 MnO2 ⟶ Ca3Mn2O7
Formation energies (kcal/mol): CaO −151.8; MnO2 −126.7; Ca3Mn2O7 −741.2.
ΔE = 1×(−741.2) − 3×(−151.8) − 2×(−126.7) ≈ −32 ± 5 kcal/mol

ThBr4 + SrBr2 ⟶ SrThBr6
Formation energies (kcal/mol): ThBr4 −226; SrBr2 −170; SrThBr6 −390.
ΔE = 1×(−390) − 1×(−226) − 1×(−170) = 6 ± 1.3 kcal/mol

Sr3N2 + AlN ⟶ Sr3AlN3
Formation energies (kcal/mol): Sr3N2 −68; AlN −75; Sr3AlN3 −148.
ΔE = 1×(−148) − 1×(−68) − 1×(−75) = −5 ± 6 kcal/mol

Li2S + Sc2S3 ⟶ 2 LiScS2
Formation energies (kcal/mol): Li2S −106.9; Sc2S3 −255.4; LiScS2 −189.7.
ΔE = 2×(−189.7) − 1×(−106.9) − 1×(−255.4) ≈ −17 ± 4 kcal/mol

CrO3 + SO3 ⟶ CrSO6
Formation energies (kcal/mol): CrO3 −140; SO3 −112; CrSO6 −253.
ΔE = 1×(−253) − 1×(−140) − 1×(−112) = −1 ± 4 kcal/mol

PbCl4 + 2 RbCl ⟶ Rb2PbCl6
Formation energies (kcal/mol): PbCl4 −83; RbCl −104; Rb2PbCl6 −315.
ΔE = 1×(−315) − 1×(−83) − 2×(−104) = −24 ± 1.5 kcal/mol

PCl5 + NbCl5 ⟶ NbPCl10
Formation energies (kcal/mol): PCl5 −104.5; NbCl5 −193.5; NbPCl10 −311.6.
ΔE = 1×(−311.6) − 1×(−104.5) − 1×(−193.5) ≈ −14 ± 2 kcal/mol

# Crystal structures (±1.2 kcal/mol per atom)

### LiMnF3
Space group Pbcn (No. 60), 40 atoms in the conventional cell
Cell: a = 9.805 Å, b = 9.101 Å, c = 5.775 Å
Li ×8 at 0.7955 0.9200 0.0457; neighbours 4 F at 1.79–1.90 Å
Mn ×4 at 0.0000 0.7850 0.7500; neighbours 6 F at 2.04–2.26 Å
Mn ×4 at 0.0000 0.5942 0.2500; neighbours 6 F at 2.03–2.18 Å
F ×8 at 0.8968 0.5890 0.5847; neighbours 1 Li at 1.90 Å, 3 Mn at 2.17–2.26 Å
F ×8 at 0.8977 0.7494 0.0668; neighbours 1 Li at 1.85 Å, 2 Mn at 2.03–2.11 Å
F ×8 at 0.8458 0.9351 0.7359; neighbours 2 Li at 1.79–1.86 Å, 1 Mn at 2.04 Å
Volume 64.4 Å³ per formula unit, formation energy -347 kcal/mol

---

### GaMo4S8
Space group R3m (No. 160), 39 atoms in the conventional cell
Cell: a = 6.901 Å, c = 16.612 Å
Ga ×3 at 0.6667 0.3333 0.8350; neighbours 4 S at 2.27 Å
Mo ×9 at 0.4718 0.9436 0.6335; neighbours 6 S at 2.33–2.58 Å, 3 Mo at 2.76–2.87 Å
Mo ×3 at 0.6667 0.3333 0.4329; neighbours 6 S at 2.35–2.60 Å, 3 Mo at 2.76 Å
S ×3 at 0.6667 0.3333 0.6981; neighbours 1 Ga at 2.27 Å, 3 Mo at 2.56 Å
S ×9 at 0.4856 0.9712 0.8778; neighbours 1 Ga at 2.28 Å, 3 Mo at 2.58 Å
S ×3 at 0.6667 0.3333 0.2011; neighbours 3 Mo at 2.33 Å
S ×9 at 0.3618 0.1809 0.0440; neighbours 3 Mo at 2.34 Å
Volume 228.4 Å³ per formula unit, formation energy -276 kcal/mol

---

### H2TeO4
Space group P2_1/c (No. 14), 14 atoms in the conventional cell
Cell: a = 5.853 Å, b = 4.821 Å, c = 5.197 Å, β = 116.14 °
Te ×2 at 0.5000 0.5000 0.5000; neighbours 6 O at 1.90–1.91 Å
H ×4 at 0.1070 0.7392 0.4104; neighbours 1 O at 0.98 Å
O ×4 at 0.1628 0.6330 0.2880; neighbours 1 H at 0.98 Å, 1 Te at 1.90 Å
O ×4 at 0.6100 0.8149 0.7497; neighbours 2 Te at 1.91 Å
Volume 65.8 Å³ per formula unit, formation energy -171 kcal/mol

---

### MnHO2
Space group P1 (No. 1), 64 atoms in the conventional cell
Cell: a = 6.047 Å, b = 10.371 Å, c = 10.495 Å, α = 89.65 °, β = 89.99 °, γ = 89.87 °
Mn: neighbours 6 O at 1.80–2.63 Å
H: neighbours 1 O at 0.96 Å
O: neighbours 3 Mn at 1.80–2.63 Å, 0 to 1 H at 0.96 Å
Volume 41.1 Å³ per formula unit, formation energy -148 kcal/mol

---

### LiFeCPO7
Space group P1 (No. 1), 44 atoms in the conventional cell
Cell: a = 7.898 Å, b = 8.144 Å, c = 9.369 Å, α = 107.43 °, β = 106.17 °, γ = 103.69 °
Li ×1 at 0.9048 0.1573 0.8898; neighbours 4 O at 1.93–2.08 Å
Li ×1 at 0.0292 0.4446 0.7305; neighbours 4 O at 1.98–2.24 Å
Li ×1 at 0.1042 0.8584 0.1146; neighbours 4 O at 1.92–2.07 Å
Li ×1 at 0.5962 0.3555 0.1113; neighbours 4 O at 1.95–2.11 Å
Fe ×1 at 0.0613 0.8082 0.6650; neighbours 6 O at 1.83–2.08 Å
Fe ×1 at 0.5571 0.3087 0.6655; neighbours 6 O at 1.82–2.17 Å
Fe ×1 at 0.9356 0.1900 0.3378; neighbours 6 O at 1.87–2.24 Å
Fe ×1 at 0.4332 0.6890 0.3398; neighbours 6 O at 1.86–2.03 Å
P ×1 at 0.3033 0.5420 0.5827; neighbours 4 O at 1.52–1.55 Å
P ×1 at 0.7941 0.0454 0.5818; neighbours 4 O at 1.51–1.55 Å
P ×1 at 0.6969 0.4497 0.4193; neighbours 4 O at 1.52–1.54 Å
P ×1 at 0.1942 0.9545 0.4220; neighbours 4 O at 1.52–1.54 Å
C ×1 at 0.7817 0.5145 0.9399; neighbours 3 O at 1.22–1.34 Å
C ×1 at 0.2763 0.0119 0.9351; neighbours 3 O at 1.22–1.32 Å
C ×1 at 0.7239 0.9859 0.0511; neighbours 3 O at 1.26–1.28 Å
C ×1 at 0.2174 0.4914 0.0631; neighbours 3 O at 1.24–1.30 Å
O ×1 at 0.1291 0.8796 0.9116; neighbours 1 C at 1.30 Å, 1 Li at 2.02 Å, 1 Fe at 2.08 Å
O ×1 at 0.6391 0.3868 0.9248; neighbours 1 C at 1.28 Å, 1 Li at 1.95 Å, 1 Fe at 2.17 Å
O ×1 at 0.6106 0.8723 0.9112; neighbours 1 C at 1.27 Å
O ×1 at 0.7905 0.5003 0.7964; neighbours 1 C at 1.34 Å, 1 Fe at 1.89 Å, 1 Li at 2.24 Å
O ×1 at 0.1028 0.3867 0.9259; neighbours 1 C at 1.24 Å, 2 Li at 1.99 Å
O ×1 at 0.2881 0.0031 0.7953; neighbours 1 C at 1.32 Å, 1 Fe at 1.87 Å
O ×1 at 0.9235 0.9878 0.6970; neighbours 1 P at 1.53 Å, 1 Li at 1.98 Å, 1 Fe at 2.02 Å
O ×1 at 0.6975 0.1402 0.6862; neighbours 1 P at 1.54 Å, 1 Fe at 1.98 Å, 1 Li at 2.08 Å
O ×1 at 0.1915 0.6230 0.6772; neighbours 1 P at 1.54 Å, 1 Li at 1.98 Å, 1 Fe at 2.03 Å
O ×1 at 0.4393 0.4881 0.6959; neighbours 1 P at 1.53 Å, 1 Fe at 1.90 Å
O ×1 at 0.8400 0.6124 0.5743; neighbours 1 P at 1.54 Å, 1 Fe at 1.83 Å
O ×1 at 0.9131 0.1916 0.5403; neighbours 1 P at 1.55 Å, 1 Fe at 1.95 Å, 1 Li at 2.06 Å
O ×1 at 0.4126 0.6835 0.5318; neighbours 1 P at 1.55 Å, 1 Fe at 1.86 Å
O ×1 at 0.3316 0.1225 0.5742; neighbours 1 P at 1.53 Å, 1 Fe at 1.82 Å
O ×1 at 0.6600 0.8852 0.4263; neighbours 1 P at 1.51 Å, 1 Fe at 1.87 Å
O ×1 at 0.5849 0.3164 0.4737; neighbours 1 P at 1.53 Å, 1 Fe at 1.89 Å
O ×1 at 0.0821 0.8218 0.4785; neighbours 1 P at 1.54 Å, 1 Fe at 1.83 Å
O ×1 at 0.1713 0.3753 0.4299; neighbours 1 P at 1.52 Å, 1 Fe at 1.87 Å
O ×1 at 0.5699 0.5117 0.3084; neighbours 1 P at 1.52 Å, 1 Fe at 2.00 Å, 1 Li at 2.00 Å
O ×1 at 0.7911 0.3527 0.3156; neighbours 1 P at 1.53 Å, 1 Fe at 1.96 Å, 1 Li at 2.11 Å
O ×1 at 0.2892 0.8586 0.3207; neighbours 1 P at 1.52 Å, 1 Fe at 2.00 Å, 1 Li at 2.07 Å
O ×1 at 0.0586 0.0062 0.3073; neighbours 1 P at 1.52 Å, 1 Fe at 1.96 Å, 1 Li at 2.03 Å
O ×1 at 0.6899 0.9690 0.1705; neighbours 1 C at 1.26 Å, 1 Fe at 2.10 Å
O ×1 at 0.9031 0.6383 0.0628; neighbours 1 C at 1.22 Å, 1 Li at 1.92 Å
O ×1 at 0.2017 0.4803 0.1947; neighbours 1 C at 1.30 Å, 1 Fe at 1.96 Å
O ×1 at 0.3890 0.1335 0.0628; neighbours 1 C at 1.22 Å, 1 Li at 1.96 Å
O ×1 at 0.3680 0.6262 0.1003; neighbours 1 C at 1.29 Å, 1 Fe at 2.03 Å
O ×1 at 0.8692 0.1147 0.0730; neighbours 1 C at 1.28 Å, 1 Li at 1.93 Å, 1 Fe at 2.24 Å
Volume 129.4 Å³ per formula unit, formation energy -469 kcal/mol

---

### La6Pd13Zn4
Space group Im-3m (No. 229), 46 atoms in the conventional cell
Cell: a = 9.650 Å
La ×12 at 0.0000 0.0000 0.6957; neighbours 9 Pd at 2.94–3.18 Å, 4 Zn at 3.45 Å, 5 La at 3.78–4.15 Å
Zn ×8 at 0.7500 0.7500 0.2500; neighbours 6 Pd at 2.64 Å, 6 La at 3.45 Å
Pd ×24 at 0.3288 0.3288 0.0000; neighbours 2 Zn at 2.64 Å, 6 Pd at 2.79–3.30 Å, 4 La at 3.00–3.18 Å
Pd ×2 at 0.5000 0.5000 0.5000; neighbours 6 La at 2.94 Å
Volume 449.3 Å³ per formula unit, formation energy -432 kcal/mol

---

### NaYHg2
Space group P4/mmm (No. 123), 4 atoms in the conventional cell
Cell: a = 5.196 Å, c = 3.539 Å
Na ×1 at 0.5000 0.5000 0.0000; neighbours 8 Hg at 3.14 Å, 2 Na at 3.54 Å, 4 Y at 3.67 Å
Y ×1 at 0.0000 0.0000 0.0000; neighbours 8 Hg at 3.14 Å, 2 Y at 3.54 Å, 4 Na at 3.67 Å
Hg ×2 at 0.5000 0.0000 0.5000; neighbours 4 Na at 3.14 Å, 4 Y at 3.14 Å
Volume 95.5 Å³ per formula unit, formation energy -41 kcal/mol

---

### NaFe9H18S6O44
Space group C2/m (No. 12), 156 atoms in the conventional cell
Cell: a = 22.365 Å, b = 7.327 Å, c = 10.097 Å, β = 112.23 °
Na ×2 at 0.5000 0.5000 0.0000; neighbours 12 O at 2.64–2.95 Å
Fe ×4 at 0.7500 0.7500 0.5000; neighbours 6 O at 1.96–2.06 Å
Fe ×8 at 0.9161 0.2425 0.1597; neighbours 6 O at 1.94–2.05 Å
Fe ×4 at 0.8323 0.0000 0.8253; neighbours 6 O at 1.93–2.05 Å
Fe ×2 at 0.0000 0.5000 0.5000; neighbours 6 O at 2.00 Å
H ×8 at 0.5702 0.7157 0.5765; neighbours 1 O at 0.98 Å
H ×8 at 0.7275 0.2066 0.2399; neighbours 1 O at 0.97 Å
H ×8 at 0.8943 0.7086 0.9030; neighbours 1 O at 0.97 Å
H ×4 at 0.9928 0.0000 0.3028; neighbours 1 O at 0.98 Å
H ×4 at 0.6637 0.0000 0.9524; neighbours 1 O at 0.98 Å
H ×4 at 0.8239 0.5000 0.6262; neighbours 1 O at 0.97 Å
S ×4 at 0.6251 0.5000 0.4404; neighbours 4 O at 1.47 Å
S ×4 at 0.7919 0.0000 0.0970; neighbours 4 O at 1.46–1.48 Å
S ×4 at 0.9598 0.5000 0.7719; neighbours 4 O at 1.45–1.48 Å
O ×4 at 0.5660 0.5000 0.4715; neighbours 1 S at 1.47 Å
O ×4 at 0.7328 0.0000 0.1259; neighbours 1 S at 1.46 Å
O ×4 at 0.9007 0.5000 0.7995; neighbours 1 S at 1.45 Å
O ×8 at 0.5581 0.8116 0.6294; neighbours 1 H at 0.98 Å, 2 Fe at 2.00–2.05 Å
O ×8 at 0.7183 0.3050 0.2938; neighbours 1 H at 0.97 Å, 2 Fe at 1.93–1.97 Å
O ×8 at 0.8927 0.8158 0.9587; neighbours 1 H at 0.97 Å, 2 Fe at 1.94–2.02 Å, 1 Na at 2.64 Å
O ×4 at 0.9549 0.0000 0.2132; neighbours 1 H at 0.98 Å, 2 Fe at 1.96 Å, 1 Na at 2.70 Å
O ×4 at 0.6197 0.0000 0.8792; neighbours 1 H at 0.98 Å, 2 Fe at 2.03 Å
O ×4 at 0.7831 0.5000 0.5449; neighbours 1 H at 0.97 Å, 2 Fe at 1.96 Å
O ×8 at 0.6626 0.6654 0.5028; neighbours 1 S at 1.47 Å, 1 Fe at 2.06 Å
O ×8 at 0.8305 0.1643 0.1613; neighbours 1 S at 1.48 Å, 1 Fe at 2.00 Å
O ×8 at 0.9980 0.6647 0.8359; neighbours 1 S at 1.48 Å, 1 Fe at 2.02 Å, 1 Na at 2.95 Å
O ×4 at 0.6067 0.5000 0.2832; neighbours 1 S at 1.48 Å, 1 Fe at 2.05 Å, 1 Na at 2.95 Å
O ×4 at 0.7751 0.0000 0.9413; neighbours 1 S at 1.47 Å, 1 Fe at 2.03 Å
O ×4 at 0.9446 0.5000 0.6161; neighbours 1 S at 1.48 Å, 1 Fe at 2.00 Å
O ×4 at 0.8641 0.5000 0.3140
Volume 765.8 Å³ per formula unit, formation energy -2412 kcal/mol

# Li5MnO3F polymorphs (±6 kJ/mol)

a) C2/m, 102.7 Å³ per formula unit, energy above the lowest 15.9 kJ/mol; a = 9.596 Å, b = 9.678 Å, c = 4.645 Å, β = 107.9 °
   Li: 2 to 3 O at 1.89–1.94 Å, 1 to 2 F at 1.97–2.21 Å
   Mn: 4 O at 2.05–2.10 Å
   O: 4 to 5 Li at 1.89–1.94 Å, 1 to 2 Mn at 2.05–2.10 Å
   F: 6 Li at 1.97–2.21 Å

b) P2_1/m, 99.1 Å³ per formula unit, energy above the lowest 0.0 kJ/mol; a = 4.649 Å, b = 9.448 Å, c = 9.230 Å, β = 102.2 °
   Li: 2 to 3 O at 1.87–2.02 Å, 1 to 2 F at 1.96–2.18 Å
   Mn: 4 O at 1.92–2.13 Å
   O: 4 to 5 Li at 1.87–2.02 Å, 1 to 2 Mn at 1.92–2.13 Å
   F: 6 Li at 1.96–2.18 Å

c) Pnma, 100.0 Å³ per formula unit, energy above the lowest 33.1 kJ/mol; a = 9.317 Å, b = 6.881 Å, c = 6.237 Å
   Li: 3 O at 1.87–2.24 Å, 0 to 1 F at 1.91–1.97 Å
   Mn: 3 O at 1.96–1.99 Å, 1 F at 2.12 Å
   O: 5 Li at 1.87–2.24 Å, 1 Mn at 1.96–1.99 Å
   F: 3 Li at 1.91–1.97 Å, 1 Mn at 2.12 Å

d) Cm, 98.9 Å³ per formula unit, energy above the lowest 1.1 kJ/mol; a = 9.412 Å, b = 9.458 Å, c = 4.637 Å, β = 106.5 °
   Li: 2 to 3 O at 1.87–2.03 Å, 1 to 2 F at 1.95–2.13 Å
   Mn: 4 O at 1.92–2.13 Å
   O: 4 to 5 Li at 1.87–2.03 Å, 1 to 2 Mn at 1.92–2.13 Å
   F: 6 Li at 1.95–2.13 Å

e) P2_1, 99.7 Å³ per formula unit, energy above the lowest 11.7 kJ/mol; a = 4.633 Å, b = 6.566 Å, c = 6.556 Å, β = 90.1 °
   Li: 2 to 4 O at 1.89–2.25 Å, 0 to 2 F at 1.87–2.18 Å
   Mn: 3 O at 1.98–2.03 Å, 1 F at 2.15 Å
   O: 5 to 6 Li at 1.89–2.25 Å, 1 Mn at 1.98–2.03 Å
   F: 4 Li at 1.87–2.18 Å, 1 Mn at 2.15 Å

f) P-1, 99.1 Å³ per formula unit, energy above the lowest 0.2 kJ/mol; a = 4.643 Å, b = 6.652 Å, c = 13.247 Å, α = 85.8 °, β = 81.8 °, γ = 78.6 °
   Li: 2 to 3 O at 1.87–2.05 Å, 1 to 2 F at 1.95–2.27 Å
   Mn: 4 O at 1.91–2.16 Å
   O: 4 to 5 Li at 1.87–2.05 Å, 1 to 2 Mn at 1.91–2.16 Å
   F: 6 Li at 1.95–2.27 Å